Relaxed crystal structures (computed, ±0.05 eV/atom)

### YLuIr2
Space group Fm-3m (No. 225), 16 atoms in the conventional cell
Cell: a = 6.722 Å
Y ×4 at 0.0000 0.5000 0.0000; neighbours 8 Ir at 2.91 Å, 6 Lu at 3.36 Å
Lu ×4 at 0.0000 0.0000 0.0000; neighbours 8 Ir at 2.91 Å, 6 Y at 3.36 Å
Ir ×8 at 0.7500 0.7500 0.7500; neighbours 4 Y at 2.91 Å, 4 Lu at 2.91 Å, 6 Ir at 3.36 Å
Volume 75.9 Å³ per formula unit, formation energy -0.834 eV/atom
Same arrangement of atoms: NbTc2Si, Mg2RhCd, LiSc2Rh, Hf2MnRh

---

### Mg7Ir3
Space group Im-3m (No. 229), 40 atoms in the conventional cell
Cell: a = 9.166 Å
Mg ×12 at 0.2500 0.0000 0.5000; neighbours 4 Ir at 2.66 Å, 4 Mg at 3.24 Å
Mg ×16 at 0.6553 0.6553 0.6553; neighbours 3 Ir at 2.70 Å, 4 Mg at 2.85–3.01 Å
Ir ×12 at 0.3521 0.0000 0.0000; neighbours 8 Mg at 2.66–2.70 Å, 1 Ir at 2.71 Å
Volume 192.5 Å³ per formula unit, formation energy -0.136 eV/atom
Same arrangement of atoms: Pd3In7, Os3Sn7, Pt3In7, Ni3Ga7

---

### MgIr
Space group Cmce (No. 64), 304 atoms in the conventional cell
Cell: a = 18.372 Å, b = 16.094 Å, c = 16.749 Å
Mg ×16 at 0.6280 0.5159 0.8314; neighbours 7 Ir at 2.77–3.36 Å, 7 Mg at 2.90–3.24 Å
Mg ×16 at 0.1305 0.4720 0.8363; neighbours 8 Ir at 2.75–3.12 Å, 6 Mg at 2.90–3.32 Å
Mg ×16 at 0.7275 0.3997 0.4062; neighbours 7 Ir at 2.68–3.48 Å, 7 Mg at 2.95–3.24 Å
Mg ×16 at 0.6298 0.8342 0.2320; neighbours 7 Ir at 2.66–3.02 Å, 7 Mg at 2.88–3.47 Å
Mg ×8 at 0.5000 0.5468 0.9328; neighbours 7 Ir at 2.57–3.02 Å, 6 Mg at 2.71–3.50 Å
Mg ×8 at 0.5000 0.7616 0.9974; neighbours 11 Ir at 2.88–3.20 Å, 4 Mg at 2.89–3.02 Å
Mg ×8 at 0.5000 0.2473 0.8236; neighbours 4 Mg at 2.86–3.00 Å, 12 Ir at 2.89–3.14 Å
Mg ×16 at 0.6229 0.3330 0.0611; neighbours 7 Ir at 2.76–2.92 Å, 7 Mg at 2.89–3.47 Å
Mg ×16 at 0.7296 0.7645 0.8340; neighbours 8 Ir at 2.82–3.36 Å, 6 Mg at 2.88–3.23 Å
Mg ×16 at 0.2703 0.5901 0.0759; neighbours 8 Ir at 2.68–3.13 Å, 6 Mg at 2.88–3.26 Å
Mg ×8 at 0.5000 0.4372 0.5669; neighbours 11 Ir at 2.94–3.29 Å, 5 Mg at 2.95–3.37 Å
Mg ×8 at 0.5000 0.0853 0.2671; neighbours 7 Ir at 2.59–2.84 Å, 7 Mg at 2.86–3.50 Å
Ir ×16 at 0.5682 0.8922 0.0878; neighbours 5 Ir at 2.51–2.64 Å, 7 Mg at 2.77–3.04 Å
Ir ×16 at 0.5722 0.6968 0.3375; neighbours 4 Ir at 2.44–2.65 Å, 8 Mg at 2.84–3.14 Å
Ir ×16 at 0.6349 0.7510 0.0876; neighbours 5 Ir at 2.52–2.62 Å, 7 Mg at 2.76–3.13 Å
Ir ×16 at 0.6381 0.8438 0.7133; neighbours 4 Ir at 2.49–2.62 Å, 8 Mg at 2.80–3.04 Å
Ir ×8 at 0.2500 0.5778 0.2500; neighbours 3 Ir at 2.48 Å, 8 Mg at 2.75–3.03 Å
Ir ×8 at 0.5000 0.3349 0.1700; neighbours 3 Ir at 2.44–2.59 Å, 9 Mg at 2.57–3.36 Å
Ir ×8 at 0.3628 0.5000 0.5000; neighbours 4 Ir at 2.60–2.62 Å, 8 Mg at 2.78–3.11 Å
Ir ×8 at 0.7500 0.5761 0.7500; neighbours 1 Ir at 2.48 Å, 10 Mg at 2.66–3.36 Å
Ir ×8 at 0.1284 0.5000 0.5000; neighbours 2 Ir at 2.57 Å, 10 Mg at 2.68–3.48 Å
Ir ×16 at 0.3621 0.1570 0.0416; neighbours 5 Ir at 2.44–2.64 Å, 7 Mg at 2.72–2.98 Å
Ir ×16 at 0.5673 0.3855 0.9164; neighbours 4 Ir at 2.47–2.62 Å, 8 Mg at 2.76–3.04 Å
Ir ×8 at 0.5000 0.9327 0.2188; neighbours 3 Ir at 2.44–2.61 Å, 9 Mg at 2.59–3.29 Å
Ir ×8 at 0.7500 0.2500 0.5000; neighbours 4 Ir at 2.57–2.64 Å, 8 Mg at 2.82–2.91 Å
Volume 32.6 Å³ per formula unit, formation energy -0.253 eV/atom